## Crystal structures (computed, machine-learned potential, ±5 kJ/mol per atom)

CeCo2Al8
Space group Pbam (No. 55), 44 atoms in the conventional cell
Cell: a = 12.409 Å, b = 14.321 Å, c = 3.982 Å
Ce ×4; neighbours 15 Al at 3.12–3.93 Å, 5 Co at 3.94–4.06 Å, 2 Ce at 3.98 Å
Al ×2; neighbours 4 Co at 2.45 Å, 8 Al at 2.62–2.88 Å
Al ×2; neighbours 2 Co at 2.34 Å, 8 Al at 2.76–2.89 Å, 2 Ce at 3.27 Å
Al ×4; neighbours 2 Co at 2.54 Å, 5 Al at 2.62–2.81 Å, 2 Ce at 3.12 Å
Al ×4; neighbours 2 Co at 2.55 Å, 6 Al at 2.63–2.86 Å, 2 Ce at 3.15 Å
Al ×4; neighbours 2 Co at 2.50 Å, 7 Al at 2.68–3.00 Å, 2 Ce at 3.16 Å
Al ×4; neighbours 2 Co at 2.50 Å, 8 Al at 2.67–3.01 Å, 2 Ce at 3.18 Å
Al ×4; neighbours 2 Co at 2.58 Å, 8 Al at 2.68–2.99 Å, 2 Ce at 3.13 Å
Al ×4; neighbours 3 Co at 2.46–2.52 Å, 6 Al at 2.88–3.01 Å, 2 Ce at 3.93 Å
Al ×4; neighbours 2 Co at 2.31–2.34 Å, 8 Al at 2.78–2.89 Å, 2 Ce at 3.18–3.33 Å
Co ×4; neighbours 9 Al at 2.34–2.58 Å, 3 Ce at 3.94–4.06 Å
Co ×4; neighbours 9 Al at 2.31–2.55 Å, 1 Co at 2.85 Å, 2 Ce at 3.98–4.02 Å
Volume 176.9 Å³ per formula unit, formation energy −525 kJ/mol

CeCo4Al
Space group Cmmm (No. 65), 12 atoms in the conventional cell
Cell: a = 4.968 Å, b = 8.569 Å, c = 4.064 Å
Ce ×2; neighbours 14 Co at 2.70–3.20 Å, 4 Al at 3.21 Å, 8 Ce at 4.06–4.97 Å
Al ×2; neighbours 8 Co at 2.48–2.58 Å, 4 Ce at 3.21 Å
Co ×4; neighbours 7 Co at 2.45–3.18 Å, 2 Al at 2.58 Å, 3 Ce at 2.70–2.95 Å
Co ×4; neighbours 6 Co at 2.45–2.48 Å, 2 Al at 2.48 Å, 4 Ce at 3.20 Å
Volume 86.5 Å³ per formula unit, formation energy −147 kJ/mol

* * *

CeCo4Al
Space group P-6m2 (No. 187), 6 atoms in the conventional cell
Cell: a = 5.090 Å, c = 3.896 Å
Ce ×1 at 0.3333 0.6667 0.0000; neighbours 15 Co at 2.94–3.21 Å, 3 Al at 2.94 Å, 8 Ce at 3.90–5.09 Å
Al ×1 at 0.6667 0.3333 0.0000; neighbours 9 Co at 2.46–2.94 Å, 3 Ce at 2.94 Å
Co ×1 at 0.0000 0.0000 0.0000; neighbours 6 Co at 2.42 Å, 3 Ce at 2.94 Å, 3 Al at 2.94 Å
Co ×3 at 0.3275 0.1637 0.5000; neighbours 6 Co at 2.42–2.59 Å, 2 Al at 2.46 Å, 4 Ce at 3.21 Å
Volume 87.4 Å³ per formula unit, formation energy -129 kJ/mol
Same arrangement of atoms: LaMnNi4, CeNi4Zn

---

CeCoAl
Space group C2/m (No. 12), 12 atoms in the conventional cell
Cell: a = 11.115 Å, b = 4.415 Å, c = 4.731 Å, β = 107.10 °
Ce ×4 at 0.3701 0.5000 0.1679; neighbours 5 Co at 2.31–3.41 Å, 7 Al at 3.18–3.43 Å, 8 Ce at 3.47–4.73 Å
Al ×4 at 0.0855 0.5000 0.3140; neighbours 3 Co at 2.48–2.54 Å, 2 Al at 2.95–3.02 Å, 7 Ce at 3.18–3.43 Å
Co ×4 at 0.1908 0.0000 0.3437; neighbours 5 Ce at 2.31–3.41 Å, 3 Al at 2.48–2.54 Å, 2 Co at 2.77 Å
Volume 55.5 Å³ per formula unit, formation energy -144 kJ/mol

---

CeCr4Al8
Space group I4/mmm (No. 139), 26 atoms in the conventional cell
Cell: a = 8.992 Å, c = 5.058 Å
Ce ×2 at 0.5000 0.5000 0.5000; neighbours 12 Al at 3.08–3.23 Å, 8 Cr at 3.42 Å, 2 Ce at 5.06 Å
Al ×8 at 0.0000 0.3420 0.0000; neighbours 4 Cr at 2.71 Å, 5 Al at 2.74–2.86 Å, 1 Ce at 3.08 Å
Al ×8 at 0.0000 0.7765 0.5000; neighbours 4 Cr at 2.59 Å, 6 Al at 2.74–2.86 Å, 2 Ce at 3.23 Å
Cr ×8 at 0.2500 0.2500 0.7500; neighbours 2 Cr at 2.53 Å, 8 Al at 2.59–2.71 Å, 2 Ce at 3.42 Å
Volume 204.5 Å³ per formula unit, formation energy -285 kJ/mol
Same arrangement of atoms: PrFe4Al8, ThCr4Al8, LaCr4Al8

---

Ce3AlCrS7
Space group P1 (No. 1), 24 atoms in the conventional cell
Cell: a = 5.972 Å, b = 10.027 Å, c = 10.043 Å, α = 119.63 °, β = 90.25 °, γ = 90.30 °
Ce ×1 at 0.2441 0.7643 0.1370; neighbours 8 S at 2.82–3.44 Å
Ce ×1 at 0.7432 0.2353 0.8618; neighbours 8 S at 2.83–3.46 Å
Ce ×1 at 0.2459 0.8586 0.6238; neighbours 8 S at 2.85–3.54 Å
Ce ×1 at 0.2495 0.3734 0.2369; neighbours 8 S at 2.82–3.24 Å
Ce ×1 at 0.7456 0.6253 0.7638; neighbours 8 S at 2.83–3.53 Å
Ce ×1 at 0.7515 0.1381 0.3741; neighbours 8 S at 2.83–3.22 Å
Al ×1 at 0.6664 0.6669 0.3309; neighbours 4 S at 2.20–2.24 Å
Al ×1 at 0.1667 0.3352 0.6671; neighbours 4 S at 2.20–2.25 Å
Cr ×1 at 0.0266 0.0009 0.0001; neighbours 6 S at 2.46–2.68 Å
Cr ×1 at 0.5270 0.0002 0.0021; neighbours 6 S at 2.48–2.68 Å
S ×1 at 0.0350 0.6644 0.3306; neighbours 1 Al at 2.20 Å, 3 Ce at 2.88–2.89 Å
S ×1 at 0.5352 0.3308 0.6641; neighbours 1 Al at 2.20 Å, 3 Ce at 2.88–2.89 Å
S ×1 at 0.5197 0.9006 0.4160; neighbours 1 Al at 2.24 Å, 3 Ce at 2.85–2.95 Å
S ×1 at 0.0185 0.1021 0.5871; neighbours 1 Al at 2.24 Å, 3 Ce at 2.83–2.98 Å
S ×1 at 0.5200 0.5845 0.4825; neighbours 1 Al at 2.24 Å, 3 Ce at 2.82–2.96 Å
S ×1 at 0.5175 0.5185 0.0972; neighbours 1 Al at 2.24 Å, 3 Ce at 2.82–2.98 Å
S ×1 at 0.0195 0.4822 0.9001; neighbours 1 Al at 2.25 Å, 3 Ce at 2.83–2.96 Å
S ×1 at 0.0198 0.4218 0.5184; neighbours 1 Al at 2.24 Å, 3 Ce at 2.83–2.97 Å
S ×1 at 0.7799 0.8558 0.0851; neighbours 2 Cr at 2.50 Å, 4 Ce at 2.89–3.44 Å
S ×1 at 0.2814 0.1419 0.9147; neighbours 2 Cr at 2.49 Å, 4 Ce at 2.90–3.46 Å
S ×1 at 0.8024 0.9108 0.7639; neighbours 2 Cr at 2.46–2.68 Å, 4 Ce at 2.88–3.54 Å
S ×1 at 0.7526 0.2384 0.1509; neighbours 2 Cr at 2.48–2.67 Å, 4 Ce at 2.88–3.24 Å
S ×1 at 0.3025 0.7629 0.8527; neighbours 2 Cr at 2.48–2.68 Å, 4 Ce at 2.87–3.53 Å
S ×1 at 0.2510 0.0871 0.2390; neighbours 2 Cr at 2.49–2.67 Å, 4 Ce at 2.87–3.22 Å
Volume 261.4 Å³ per formula unit, formation energy -2292 kJ/mol

---

CeCu4Al
Space group P-6m2 (No. 187), 6 atoms in the conventional cell
Cell: a = 5.250 Å, c = 4.053 Å
Ce ×1 at 0.6667 0.3333 0.5000; neighbours 15 Cu at 3.03–3.32 Å, 3 Al at 3.03 Å, 2 Ce at 4.05 Å
Al ×1 at 0.0000 0.0000 0.5000; neighbours 9 Cu at 2.54–3.03 Å, 3 Ce at 3.03 Å
Cu ×1 at 0.3333 0.6667 0.5000; neighbours 6 Cu at 2.52 Å, 3 Ce at 3.03 Å, 3 Al at 3.03 Å
Cu ×3 at 0.6645 0.8323 0.0000; neighbours 6 Cu at 2.52–2.64 Å, 2 Al at 2.54 Å, 4 Ce at 3.32 Å
Volume 96.8 Å³ per formula unit, formation energy -124 kJ/mol
Same arrangement of atoms: EuAg4Al, DyCo4Al, CePt4Ga, EuPdCu4

---

CeCu3Al2
Space group P6/mmm (No. 191), 6 atoms in the conventional cell
Cell: a = 5.371 Å, c = 3.988 Å
Ce ×1 at 0.0000 0.0000 0.0000; neighbours 6 Al at 3.10 Å, 12 Cu at 3.34 Å, 2 Ce at 3.99 Å
Al ×2 at 0.6667 0.3333 0.0000; neighbours 6 Cu at 2.53 Å, 3 Ce at 3.10 Å
Cu ×3 at 0.0000 0.5000 0.5000; neighbours 4 Al at 2.53 Å, 4 Cu at 2.69 Å, 4 Ce at 3.34 Å
Volume 99.6 Å³ per formula unit, formation energy -183 kJ/mol
Same arrangement of atoms: CePt3Al2, ThNi3Al2

---

CeCu4Al8
Space group I4/mmm (No. 139), 26 atoms in the conventional cell
Cell: a = 8.831 Å, c = 5.140 Å
Ce ×2 at 0.0000 0.0000 0.0000; neighbours 12 Al at 3.08–3.23 Å, 8 Cu at 3.38 Å
Al ×8 at 0.6516 0.0000 0.0000; neighbours 5 Al at 2.68–2.81 Å, 4 Cu at 2.70 Å, 1 Ce at 3.08 Å
Al ×8 at 0.2211 0.0000 0.5000; neighbours 4 Cu at 2.57 Å, 6 Al at 2.76–2.81 Å, 2 Ce at 3.23 Å
Cu ×8 at 0.2500 0.7500 0.2500; neighbours 8 Al at 2.57–2.70 Å, 2 Cu at 2.57 Å, 2 Ce at 3.38 Å
Volume 200.4 Å³ per formula unit, formation energy -417 kJ/mol
Same arrangement of atoms: SmCu4Al8, PrCr4Al8, TbFe4Al8, GdFe4Al8

---

CeCuAl3
Space group I-4m2 (No. 119), 10 atoms in the conventional cell
Cell: a = 4.213 Å, c = 10.877 Å
Ce ×2 at 0.0000 0.0000 0.0000; neighbours 12 Al at 3.24–3.44 Å, 4 Cu at 3.44 Å, 4 Ce at 4.21 Å
Al ×4 at 0.5000 0.5000 0.1171; neighbours 3 Al at 2.55 Å, 2 Cu at 2.55 Å, 4 Ce at 3.24 Å
Al ×2 at 0.0000 0.5000 0.2500; neighbours 4 Al at 2.55 Å, 4 Cu at 2.98 Å, 4 Ce at 3.44 Å
Cu ×2 at 0.5000 0.0000 0.2500; neighbours 8 Al at 2.55–2.98 Å, 4 Ce at 3.44 Å
Volume 96.5 Å³ per formula unit, formation energy -209 kJ/mol
Same arrangement of atoms: CeZnGa3, YbCuGa3, YAgAl3, CePtGa3